## Crystal structures (calculated, machine-learned potential, ±0.05 eV per atom)

### LaH16C2N11O17
Space group C2/c (No. 15), 188 atoms in the conventional cell
Cell: a = 10.965 Å, b = 8.912 Å, c = 20.304 Å, β = 93.73 °
La ×4 at 0.5000 0.1586 0.2500; neighbours 12 O at 2.54–2.74 Å
H ×8 at 0.2786 0.7479 0.2844; neighbours 1 O at 0.97 Å
H ×8 at 0.7841 0.0772 0.2702; neighbours 1 O at 0.97 Å
H ×8 at 0.7860 0.8927 0.9109; neighbours 1 N at 1.01 Å
H ×8 at 0.3770 0.3413 0.9799; neighbours 1 N at 1.01 Å
H ×8 at 0.6313 0.1751 0.9947; neighbours 1 N at 1.01 Å
H ×8 at 0.6450 0.0869 0.9193; neighbours 1 N at 1.01 Å
H ×8 at 0.7422 0.0932 0.0866; neighbours 1 N at 1.01 Å
H ×8 at 0.8391 0.9393 0.0830; neighbours 1 N at 1.01 Å
C ×8 at 0.7564 0.0074 0.9953; neighbours 3 N at 1.32 Å
N ×8 at 0.8049 0.8996 0.9600; neighbours 2 H at 1.01 Å, 1 C at 1.33 Å
N ×8 at 0.6769 0.1028 0.9668; neighbours 2 H at 1.01 Å, 1 C at 1.32 Å
N ×8 at 0.7886 0.0204 0.0593; neighbours 2 H at 1.01 Å, 1 C at 1.33 Å
N ×4 at 0.5000 0.5045 0.2500; neighbours 3 O at 1.22–1.27 Å
N ×8 at 0.5383 0.8858 0.1595; neighbours 3 O at 1.22–1.27 Å
N ×8 at 0.5245 0.2626 0.1037; neighbours 3 O at 1.24–1.26 Å
O ×8 at 0.0949 0.9296 0.2387; neighbours 1 N at 1.27 Å, 1 La at 2.65 Å
O ×4 at 0.5000 0.6409 0.2500; neighbours 1 N at 1.22 Å
O ×8 at 0.4411 0.9640 0.1582; neighbours 1 N at 1.27 Å, 1 La at 2.60 Å
O ×8 at 0.6193 0.9174 0.2044; neighbours 1 N at 1.26 Å, 1 La at 2.71 Å
O ×8 at 0.5516 0.7868 0.1192; neighbours 1 N at 1.22 Å
O ×8 at 0.4326 0.2943 0.1350; neighbours 1 N at 1.26 Å, 1 La at 2.69 Å
O ×8 at 0.6125 0.1984 0.1347; neighbours 1 N at 1.26 Å, 1 La at 2.74 Å
O ×8 at 0.5267 0.2933 0.0444; neighbours 1 N at 1.24 Å
O ×8 at 0.7288 0.1577 0.2805; neighbours 2 H at 0.97 Å, 1 La at 2.54 Å
Volume 495.0 Å³ per formula unit, formation energy -31.07 eV per formula unit

### Te7O6F30
Space group P-1 (No. 2), 43 atoms in the conventional cell
Cell: a = 8.639 Å, b = 8.859 Å, c = 8.886 Å, α = 115.11 °, β = 99.67 °, γ = 99.51 °
Te ×1 at 0.0000 0.0000 0.0000; neighbours 6 O at 1.90 Å
Te ×2 at 0.2479 0.4014 0.0845; neighbours 5 F at 1.82 Å, 1 O at 1.89 Å
Te ×2 at 0.7643 0.2450 0.2420; neighbours 5 F at 1.82 Å, 1 O at 1.89 Å
Te ×2 at 0.2425 0.0778 0.4004; neighbours 5 F at 1.82 Å, 1 O at 1.89 Å
O ×2 at 0.0561 0.2242 0.0163; neighbours 2 Te at 1.89 Å
O ×2 at 0.8793 0.0749 0.1658; neighbours 2 Te at 1.89 Å
O ×2 at 0.1912 0.0573 0.1761; neighbours 2 Te at 1.89 Å
F ×2 at 0.1286 0.5583 0.1452; neighbours 1 Te at 1.82 Å
F ×2 at 0.2945 0.4292 0.3041; neighbours 1 Te at 1.82 Å
F ×2 at 0.3710 0.2473 0.0245; neighbours 1 Te at 1.82 Å
F ×2 at 0.2057 0.3812 0.8681; neighbours 1 Te at 1.82 Å
F ×2 at 0.4292 0.5758 0.1488; neighbours 1 Te at 1.82 Å
F ×2 at 0.8084 0.2503 0.4520; neighbours 1 Te at 1.82 Å
F ×2 at 0.9484 0.4194 0.3153; neighbours 1 Te at 1.82 Å
F ×2 at 0.7176 0.2437 0.0333; neighbours 1 Te at 1.82 Å
F ×2 at 0.5780 0.0755 0.1735; neighbours 1 Te at 1.82 Å
F ×2 at 0.6518 0.4063 0.3198; neighbours 1 Te at 1.82 Å
F ×2 at 0.4312 0.2377 0.4516; neighbours 1 Te at 1.82 Å
F ×2 at 0.1407 0.2495 0.4799; neighbours 1 Te at 1.82 Å
F ×2 at 0.0550 0.9165 0.3521; neighbours 1 Te at 1.82 Å
F ×2 at 0.3476 0.9083 0.3291; neighbours 1 Te at 1.82 Å
F ×2 at 0.2988 0.1005 0.6172; neighbours 1 Te at 1.82 Å
Volume 585.4 Å³ per formula unit, formation energy -81.25 eV per formula unit

### Na5Si3Ge4P3O24
Space group P1 (No. 1), 117 atoms in the conventional cell
Cell: a = 8.447 Å, b = 8.449 Å, c = 21.274 Å, α = 90.01 °, β = 90.13 °, γ = 119.96 °
Na: neighbours 6 to 8 O at 2.23–3.00 Å
Si: neighbours 4 O at 1.59–1.64 Å
Ge: neighbours 6 O at 1.76–2.01 Å
P: neighbours 4 O at 1.51–1.55 Å
O: neighbours 0 to 1 P at 1.51–1.55 Å, 1 Ge at 1.76–2.01 Å, 0 to 3 Na at 2.23–3.00 Å, 0 to 1 Si at 1.59–1.64 Å
Volume 438.5 Å³ per formula unit, formation energy -95.72 eV per formula unit

### Cs2PdI6
Space group Fm-3m (No. 225), 36 atoms in the conventional cell
Cell: a = 11.212 Å
Cs ×8 at 0.7500 0.2500 0.7500; neighbours 12 I at 3.97 Å
Pd ×4 at 0.5000 0.5000 0.0000; neighbours 6 I at 2.68 Å
I ×24 at 0.7610 0.5000 0.5000; neighbours 1 Pd at 2.68 Å, 4 Cs at 3.97 Å
Volume 352.3 Å³ per formula unit, formation energy -8.40 eV per formula unit
Same arrangement of atoms: Cs2PtBr6, K2TcBr6, Rb2MoBr6, Rb2PdCl6

### La4C2Br5
Space group Immm (No. 71), 22 atoms in the conventional cell
Cell: a = 3.961 Å, b = 8.259 Å, c = 18.027 Å
La ×4 at 0.5000 0.2059 0.0000; neighbours 4 C at 2.71 Å, 4 Br at 3.07–3.13 Å
La ×4 at 0.0000 0.0000 0.8320; neighbours 1 C at 2.32 Å, 6 Br at 3.06–3.49 Å
C ×4 at 0.5000 0.5000 0.5394; neighbours 1 C at 1.42 Å, 5 La at 2.32–2.71 Å
Br ×8 at 0.0000 0.7819 0.6664; neighbours 4 La at 3.06–3.49 Å
Br ×2 at 0.0000 0.5000 0.0000; neighbours 4 La at 3.13 Å
Volume 294.9 Å³ per formula unit, formation energy -18.07 eV per formula unit

### Li9Co5Mn2O16
Space group C2 (No. 5), 64 atoms in the conventional cell
Cell: a = 9.913 Å, b = 11.216 Å, c = 4.859 Å, β = 109.14 °
Li ×4 at 0.2384 0.1284 0.4831; neighbours 6 O at 1.95–2.18 Å
Li ×4 at 0.7404 0.7472 0.0008; neighbours 6 O at 2.01–2.19 Å
Li ×4 at 0.7518 0.8718 0.4974; neighbours 6 O at 1.97–2.12 Å
Li ×4 at 0.7607 0.0027 0.9985; neighbours 6 O at 2.02–2.20 Å
Li ×2 at 0.5000 0.6278 0.0000; neighbours 6 O at 2.00–2.05 Å
Mn ×2 at 0.5000 0.5033 0.5000; neighbours 6 O at 1.86–1.96 Å
Mn ×2 at 0.5000 0.9991 0.5000; neighbours 6 O at 1.90–1.92 Å
Co ×2 at 0.5000 0.1256 0.0000; neighbours 6 O at 1.89–1.92 Å
Co ×2 at 0.5000 0.7488 0.5000; neighbours 6 O at 1.91–1.94 Å
Co ×2 at 0.5000 0.2502 0.5000; neighbours 6 O at 1.90–1.93 Å
Co ×2 at 0.5000 0.8736 0.0000; neighbours 6 O at 1.88–1.95 Å
Co ×2 at 0.5000 0.3750 0.0000; neighbours 6 O at 1.90–1.92 Å
O ×4 at 0.6149 0.6230 0.7233; neighbours 1 Mn at 1.86 Å, 1 Co at 1.91 Å, 4 Li at 1.95–2.05 Å
O ×4 at 0.6101 0.1241 0.7403; neighbours 1 Mn at 1.92 Å, 2 Co at 1.92 Å, 3 Li at 2.10–2.12 Å
O ×4 at 0.6141 0.7579 0.2502; neighbours 2 Co at 1.88–1.91 Å, 4 Li at 1.97–2.01 Å
O ×4 at 0.6076 0.2486 0.2393; neighbours 3 Co at 1.89–1.92 Å, 3 Li at 2.08–2.19 Å
O ×4 at 0.6098 0.8768 0.7404; neighbours 1 Mn at 1.90 Å, 2 Co at 1.92–1.94 Å, 3 Li at 2.08–2.14 Å
O ×4 at 0.6096 0.3740 0.7419; neighbours 2 Co at 1.91 Å, 1 Mn at 1.96 Å, 3 Li at 2.06–2.14 Å
O ×4 at 0.6094 0.0015 0.2446; neighbours 1 Mn at 1.90 Å, 2 Co at 1.92–1.95 Å, 3 Li at 2.12–2.20 Å
O ×4 at 0.1143 0.9921 0.2554; neighbours 1 Mn at 1.90 Å, 1 Co at 1.90 Å, 4 Li at 1.99–2.05 Å
Volume 255.2 Å³ per formula unit, formation energy -61.08 eV per formula unit

### LiBiP4O12
Space group P2_1 (No. 4), 36 atoms in the conventional cell
Cell: a = 6.842 Å, b = 9.159 Å, c = 7.257 Å, β = 94.84 °
Li ×2 at 0.2667 0.9468 0.2261; neighbours 5 O at 2.02–2.32 Å
Bi ×2 at 0.2660 0.6323 0.7202; neighbours 7 O at 2.21–2.64 Å
P ×2 at 0.5461 0.6650 0.4076; neighbours 4 O at 1.49–1.59 Å
P ×2 at 0.4439 0.4471 0.1212; neighbours 4 O at 1.49–1.60 Å
P ×2 at 0.0567 0.2836 0.5971; neighbours 4 O at 1.48–1.59 Å
P ×2 at 0.0499 0.5702 0.1049; neighbours 4 O at 1.46–1.62 Å
O ×2 at 0.4438 0.0810 0.7831; neighbours 2 P at 1.58 Å
O ×2 at 0.4522 0.4653 0.9179; neighbours 1 P at 1.49 Å, 1 Li at 2.27 Å, 1 Bi at 2.39 Å
O ×2 at 0.4079 0.0659 0.4325; neighbours 1 P at 1.49 Å, 1 Li at 2.03 Å, 1 Bi at 2.64 Å
O ×2 at 0.5209 0.3074 0.2024; neighbours 1 P at 1.49 Å, 1 Bi at 2.21 Å
O ×2 at 0.2893 0.2832 0.6150; neighbours 2 P at 1.58 Å
O ×2 at 0.3567 0.7444 0.4064; neighbours 1 P at 1.49 Å, 1 Li at 2.32 Å, 1 Bi at 2.62 Å
O ×2 at 0.2249 0.4608 0.1795; neighbours 2 P at 1.60–1.62 Å
O ×2 at 0.1473 0.6826 0.9902; neighbours 1 P at 1.51 Å, 1 Bi at 2.23 Å
O ×2 at 0.9918 0.2629 0.3971; neighbours 1 P at 1.49 Å, 1 Bi at 2.24 Å
O ×2 at 0.0010 0.1408 0.7040; neighbours 2 P at 1.58 Å
O ×2 at 0.1222 0.9924 0.9768; neighbours 1 P at 1.46 Å, 1 Li at 2.03 Å
O ×2 at 0.0037 0.4215 0.6877; neighbours 1 P at 1.48 Å, 1 Li at 2.02 Å, 1 Bi at 2.63 Å
Volume 226.6 Å³ per formula unit, formation energy -41.28 eV per formula unit

### CrSe
Space group P6_3/mmc (No. 194), 4 atoms in the conventional cell
Cell: a = 3.727 Å, c = 6.079 Å
Cr ×2 at 0.0000 0.0000 0.5000; neighbours 6 Se at 2.63 Å
Se ×2 at 0.6667 0.3333 0.7500; neighbours 6 Cr at 2.63 Å
Volume 36.6 Å³ per formula unit, formation energy -1.11 eV per formula unit
Same arrangement of atoms: VSe, ZrN, CoS